# BaZnX2O5 in Pnma (No. 62): X = Sm, Eu, Gd, Tb, Dy, Ho, Er and Tm (computed, ±3 kJ/mol per atom)

| compound | a (Å) | b (Å) | c (Å) | X–O distance (Å) | energy of formation (kJ/mol) |
| --- | --- | --- | --- | --- | --- |
| BaZnSm2O5 | 12.515 | 5.778 | 7.162 | 2.33 | -2757 |
| BaZnEu2O5 | 12.470 | 5.760 | 7.143 | 2.32 | -2595 |
| BaZnGd2O5 | 12.432 | 5.743 | 7.116 | 2.32 | -2781 |
| BaZnTb2O5 | 12.369 | 5.717 | 7.079 | 2.30 | -2802 |
| BaZnDy2O5 | 12.317 | 5.699 | 7.050 | 2.29 | -2816 |
| BaZnHo2O5 | 12.274 | 5.682 | 7.029 | 2.28 | -2833 |
| BaZnEr2O5 | 12.238 | 5.666 | 7.006 | 2.27 | -2845 |
| BaZnTm2O5 | 12.194 | 5.651 | 6.983 | 2.26 | -2842 |

* * *

# XZnO3 in Pm-3m (No. 221): X = Na, K and Rb (±0.7 kcal/mol per atom)

| compound | a (Å) | X–O distance (Å) | formation energy (kcal/mol) |
| --- | --- | --- | --- |
| NaZnO3 | 3.955 | 2.80 | -58 |
| KZnO3 | 4.057 | 2.87 | -66 |
| RbZnO3 | 4.140 | 2.93 | -63 |

* * *

# Be12J in I4/mmm (No. 139): J = Ti, V, Cr, Mn, Fe and Co (±5 kJ/mol per atom)

{"compound": "Be12Ti", "a (Å)": "7.314", "c (Å)": "4.156", "volume per formula unit (Å³)": "111.1", "energy of formation (kJ/mol)": "-179"}
{"compound": "Be12V", "a (Å)": "7.207", "c (Å)": "4.150", "volume per formula unit (Å³)": "107.8", "energy of formation (kJ/mol)": "-120"}
{"compound": "Be12Cr", "a (Å)": "7.182", "c (Å)": "4.127", "volume per formula unit (Å³)": "106.4", "energy of formation (kJ/mol)": "-54"}
{"compound": "Be12Mn", "a (Å)": "7.173", "c (Å)": "4.115", "volume per formula unit (Å³)": "105.9", "energy of formation (kJ/mol)": "-62"}
{"compound": "Be12Fe", "a (Å)": "7.148", "c (Å)": "4.091", "volume per formula unit (Å³)": "104.5", "energy of formation (kJ/mol)": "-36"}
{"compound": "Be12Co", "a (Å)": "7.160", "c (Å)": "4.104", "volume per formula unit (Å³)": "105.2", "energy of formation (kJ/mol)": "-36"}